Relaxed crystal structure (computed, ±0.03 eV per atom)

### Li3Co4WO8
Space group C2/m (No. 12), 32 atoms in the conventional cell
Cell: a = 10.167 Å, b = 6.030 Å, c = 6.020 Å, β = 126.00 °
Li ×4 at 0.7500 0.2500 0.5000
Li ×2 at 0.0000 0.0000 0.0000
Co ×2 at 0.5000 0.5000 0.5000
Co ×4 at 0.7500 0.7500 0.0000
Co ×2 at 0.0000 0.5000 0.0000
W ×2 at 0.0000 0.5000 0.5000
O ×4 at 0.7333 0.0000 0.7282
O ×8 at 0.0041 0.2625 0.2665
O ×4 at 0.7496 0.5000 0.7703
Volume 149.3 Å³ per formula unit, formation energy -27.52 eV per formula unit